# Relaxed crystal structures (calculated, from a machine-learned potential, ±3 kJ/mol per atom)

### Na14Zn4Y4Si5S7O48
Space group P1 (No. 1), 246 atoms in the conventional cell
Cell: a = 8.957 Å, b = 16.049 Å, c = 21.965 Å, α = 92.82 °, β = 90.30 °, γ = 90.22 °
Na: neighbours 4 to 9 O at 2.16–3.04 Å
Y: neighbours 6 to 8 O at 2.11–3.18 Å
Zn: neighbours 4 to 5 O at 1.86–2.30 Å
Si: neighbours 4 O at 1.60–1.68 Å
S: neighbours 4 O at 1.44–1.52 Å
O: neighbours 0 to 1 Si at 1.60–1.68 Å, 0 to 2 Zn at 1.86–2.30 Å, 0 to 4 Na at 2.16–3.04 Å, 0 to 1 S at 1.44–1.52 Å, 0 to 2 Y at 2.11–3.18 Å
Volume 1051.3 Å³ per formula unit, formation energy -19182 kJ/mol

### Na10Zn4Y4Si3S9O48
Space group P1 (No. 1), 234 atoms in the conventional cell
Cell: a = 8.836 Å, b = 15.977 Å, c = 22.292 Å, α = 94.10 °, β = 90.14 °, γ = 90.23 °
Na: neighbours 4 to 8 O at 2.20–3.04 Å
Y: neighbours 6 to 8 O at 2.06–2.62 Å
Zn: neighbours 3 to 5 O at 1.83–2.24 Å
Si: neighbours 4 O at 1.61–1.68 Å
S: neighbours 4 O at 1.43–1.51 Å
O: neighbours 0 to 1 S at 1.43–1.51 Å, 0 to 1 Zn at 1.83–2.24 Å, 0 to 3 Na at 2.20–3.04 Å, 0 to 1 Si at 1.61–1.68 Å, 0 to 1 Y at 2.06–2.62 Å
Volume 1046.3 Å³ per formula unit, formation energy -17390 kJ/mol